## Crystal structures (computed, machine-learned potential, ±0.7 kcal/mol per atom)

RbLaMnWO6
Space group P2_1 (No. 4), 20 atoms in the conventional cell
Cell: a = 5.692 Å, b = 5.651 Å, c = 8.153 Å, β = 90.45 °
Rb ×2 at 0.2430 0.7668 0.4993
La ×2 at 0.2434 0.7771 0.9986
Mn ×2 at 0.2578 0.2701 0.2545
W ×2 at 0.7566 0.7688 0.2480
O ×2 at 0.5195 0.0080 0.1956
O ×2 at 0.4908 0.0381 0.8046
O ×2 at 0.0100 0.5027 0.7557
O ×2 at 0.9775 0.5210 0.2454
O ×2 at 0.8134 0.7625 0.0025
O ×2 at 0.7198 0.7684 0.4710
Volume 131.1 Å³ per formula unit, formation energy −624 kcal/mol

La2MnRhO6
Space group P-1 (No. 2), 20 atoms in the conventional cell
Cell: a = 5.583 Å, b = 5.683 Å, c = 7.673 Å, α = 89.56 °, β = 89.30 °, γ = 86.69 °
La ×2 at 0.9870 0.5473 0.2492
La ×2 at 0.5066 0.0495 0.2507
Mn ×1 at 0.5000 0.5000 0.0000
Mn ×1 at 0.0000 0.0000 0.5000
Rh ×1 at 0.5000 0.5000 0.5000
Rh ×1 at 0.0000 0.0000 0.0000
O ×2 at 0.2133 0.7006 0.9551
O ×2 at 0.2963 0.2168 0.5419
O ×2 at 0.7983 0.2825 0.4522
O ×2 at 0.7142 0.7961 0.0414
O ×2 at 0.0848 0.9744 0.2574
O ×2 at 0.4150 0.4843 0.2431
Volume 121.5 Å³ per formula unit, formation energy −621 kcal/mol

SrLaMnRuO6
Space group P1 (No. 1), 10 atoms in the conventional cell
Cell: a = 5.418 Å, b = 5.422 Å, c = 5.572 Å, α = 60.94 °, β = 61.32 °, γ = 89.99 °
Sr ×1 at 0.7502 0.2496 0.4990
La ×1 at 0.2475 0.7467 0.5007
Mn ×1 at 0.4996 0.4996 0.0001
Ru ×1 at 0.0001 0.9996 1.0000
O ×1 at 0.8096 0.6996 0.9804
O ×1 at 0.6731 0.1836 0.0343
O ×1 at 0.2298 0.2563 0.5226
O ×1 at 0.7726 0.7479 0.4774
O ×1 at 0.3136 0.8031 0.9927
O ×1 at 0.2038 0.3140 0.9928
Volume 119.6 Å³ per formula unit, formation energy −572 kcal/mol

Sr3La3Mn3RuO14
Space group Amm2 (No. 38), 48 atoms in the conventional cell
Cell: a = 5.462 Å, b = 5.448 Å, c = 20.371 Å
Sr ×2 at 0.0000 0.0000 0.0018
Sr ×2 at 0.0000 0.0000 0.1824
Sr ×2 at 0.5000 0.5000 0.1838
La ×2 at 0.5000 0.5000 0.0041
La ×2 at 0.5000 0.0000 0.3179
La ×2 at 0.0000 0.5000 0.3184
Mn ×2 at 0.0000 0.0000 0.4038
Mn ×2 at 0.5000 0.5000 0.4035
Mn ×2 at 0.5000 0.0000 0.0996
Ru ×2 at 0.0000 0.5000 0.0992
O ×2 at 0.5000 0.5000 0.3044
O ×2 at 0.0000 0.0000 0.3045
O ×2 at 0.0000 0.5000 0.2029
O ×2 at 0.5000 0.0000 0.2061
O ×8 at 0.2531 0.7502 0.4004
O ×8 at 0.2602 0.2492 0.0936
O ×2 at 0.0000 0.0000 0.4981
O ×2 at 0.5000 0.5000 0.4937
Volume 303.1 Å³ per formula unit, formation energy −1549 kcal/mol

La3MnWS3O6
Space group P-1 (No. 2), 28 atoms in the conventional cell
Cell: a = 5.518 Å, b = 9.394 Å, c = 9.402 Å, α = 119.97 °, β = 90.73 °, γ = 90.14 °
La ×2 at 0.7492 0.6832 0.0911
La ×2 at 0.2527 0.5932 0.6827
La ×2 at 0.2468 0.0917 0.4083
Mn ×1 at 0.0000 0.0000 0.0000
Mn ×1 at 0.5000 0.0000 0.0000
W ×2 at 0.7501 0.3338 0.6674
S ×2 at 0.7677 0.7687 0.8152
S ×2 at 0.7325 0.0461 0.2311
S ×2 at 0.7498 0.1802 0.9546
O ×2 at 0.9737 0.4732 0.8393
O ×2 at 0.4758 0.5259 0.1637
O ×2 at 0.9746 0.3628 0.5279
O ×2 at 0.9756 0.1634 0.6382
O ×2 at 0.4733 0.8364 0.3633
O ×2 at 0.4749 0.6351 0.4731
Volume 211.1 Å³ per formula unit, formation energy −889 kcal/mol

La2Mn3Sb3O14
Space group P1 (No. 1), 22 atoms in the conventional cell
Cell: a = 7.206 Å, b = 7.298 Å, c = 7.314 Å, α = 60.53 °, β = 60.49 °, γ = 61.11 °
La ×1 at 0.5026 0.0008 0.9995
La ×1 at 1.0000 0.0105 0.4979
Mn ×1 at 0.9990 0.5017 0.5029
Mn ×1 at 0.9966 0.4915 0.9581
Mn ×1 at 0.0144 0.9408 0.0369
Sb ×1 at 0.4979 0.5033 0.0011
Sb ×1 at 0.4993 0.0046 0.4986
Sb ×1 at 0.5003 0.5026 0.5014
O ×1 at 0.1092 0.1371 0.1019
O ×1 at 0.8958 0.8443 0.8938
O ×1 at 0.8142 0.4523 0.8186
O ×1 at 0.1819 0.5851 0.1826
O ×1 at 0.4297 0.8249 0.4179
O ×1 at 0.5705 0.1796 0.5822
O ×1 at 0.8160 0.8509 0.4130
O ×1 at 0.8173 0.4219 0.4457
O ×1 at 0.1861 0.1623 0.5709
O ×1 at 0.1781 0.5754 0.5746
O ×1 at 0.4181 0.4299 0.8263
O ×1 at 0.4304 0.8253 0.8232
O ×1 at 0.5807 0.5714 0.1792
O ×1 at 0.5621 0.1836 0.1737
Volume 276.3 Å³ per formula unit, formation energy −1181 kcal/mol

SrLaMnSbO6
Space group Pc (No. 7), 20 atoms in the conventional cell
Cell: a = 5.658 Å, b = 5.750 Å, c = 9.819 Å, β = 125.22 °
Sr ×2 at 0.7578 0.7143 0.7507
La ×2 at 0.2408 0.2026 0.7518
Mn ×2 at 0.4995 0.2553 0.5005
Sb ×2 at 0.9998 0.7470 0.5001
O ×2 at 0.3128 0.2235 0.2396
O ×2 at 0.1598 0.9782 0.9562
O ×2 at 0.7631 0.9536 0.5381
O ×2 at 0.2382 0.4451 0.9554
O ×2 at 0.8567 0.4646 0.5463
O ×2 at 0.6715 0.7287 0.2614
Volume 130.5 Å³ per formula unit, formation energy −634 kcal/mol

La2MnSe2O2
Space group Cmc2_1 (No. 36), 56 atoms in the conventional cell
Cell: a = 3.988 Å, b = 16.476 Å, c = 17.463 Å
La ×4 at 0.5000 0.0765 0.9148
La ×4 at 0.0000 0.4257 0.0837
La ×4 at 0.0000 0.2736 0.9077
La ×4 at 0.5000 0.2331 0.0892
Mn ×4 at 0.5000 0.4149 0.7238
Mn ×4 at 0.0000 0.1362 0.7498
Se ×4 at 0.5000 0.0068 0.7510
Se ×4 at 0.5000 0.4242 0.9349
Se ×4 at 0.0000 0.0815 0.0733
Se ×4 at 0.5000 0.2628 0.7502
O ×4 at 0.5000 0.2087 0.5438
O ×4 at 0.0000 0.2884 0.4543
O ×4 at 0.0000 0.1316 0.8634
O ×4 at 0.5000 0.3708 0.1364
Volume 143.4 Å³ per formula unit, formation energy −438 kcal/mol